# Median bond lengths in relaxed crystals (calculated, from a machine-learned potential)

bond,neighbours,"average length, median (Å)","average length, middle 80% (Å)",crystals,example
Er–S,6,2.70,2.67–2.73,76,LaErS3
Er–S,7,2.78,2.75–2.83,45,Er9Ge4S21
Er–S,8,2.87,2.84–2.91,20,Er3ScS6

---

# Crystal structures of Ba2MgErSbO6 (±1.7 kcal/mol)

1) P1, 210.2 Å³ per formula unit, relative energy 9.4 kcal/mol
   Ba: 6 O at 2.56–3.46 Å
   Er: 5 O at 2.11–2.31 Å
   Mg: 4 O at 1.91–2.07 Å
   Sb: 3 O at 1.91–1.97 Å
   O: 0 to 1 Sb at 1.91–1.97 Å, 0 to 1 Er at 2.11–2.31 Å, 2 Ba at 2.56–3.46 Å, 0 to 1 Mg at 1.91–2.07 Å
2) P1, 187.6 Å³ per formula unit, relative energy 0.0 kcal/mol
   Ba: 7 to 8 O at 2.51–3.31 Å
   Er: 6 O at 2.14–2.46 Å
   Mg: 4 O at 1.92–2.09 Å
   Sb: 3 O at 1.93–1.97 Å
   O: 0 to 1 Sb at 1.93–1.97 Å, 0 to 1 Mg at 1.92–2.09 Å, 1 Er at 2.14–2.46 Å, 2 to 3 Ba at 2.51–3.31 Å
3) P1, 197.0 Å³ per formula unit, relative energy 30.5 kcal/mol
   Ba: 6 to 7 O at 2.47–3.63 Å
   Er: 6 O at 2.17–2.47 Å
   Mg: 4 O at 1.96–2.05 Å
   Sb: 3 O at 1.94–2.05 Å
   O: 0 to 1 Mg at 1.96–2.05 Å, 0 to 1 Sb at 1.94–2.05 Å, 1 Er at 2.17–2.47 Å, 2 to 3 Ba at 2.47–3.63 Å

---

# Isostructural Er5E2Sb, E = Ni, Pd and Pt, I4/mcm (No. 140) (±1.2 kcal/mol per atom)

| compound | a (Å) | c (Å) | volume per formula unit (Å³) | energy of formation (kcal/mol) |
| --- | --- | --- | --- | --- |
| Er5Ni2Sb | 7.578 | 12.883 | 184.9 | -112 |
| Er5Pd2Sb | 7.686 | 13.092 | 193.4 | -157 |
| Er5Pt2Sb | 7.708 | 13.052 | 193.9 | -196 |